G6Cr4Al43 (P6_3/mcm), G = Nd, Sm, Tb, Dy, Ho, Er and Tm (computed, machine-learned potential, ±1.2 kcal/mol per atom)

| compound | a (Å) | c (Å) | volume per formula unit (Å³) | formation energy from the elements (kcal/mol) |
| --- | --- | --- | --- | --- |
| Nd6Cr4Al43 | 10.921 | 17.775 | 918.0 | -360 |
| Sm6Cr4Al43 | 10.892 | 17.690 | 908.8 | -361 |
| Tb6Cr4Al43 | 10.855 | 17.585 | 897.3 | -358 |
| Dy6Cr4Al43 | 10.848 | 17.550 | 894.3 | -357 |
| Ho6Cr4Al43 | 10.838 | 17.524 | 891.3 | -355 |
| Er6Cr4Al43 | 10.827 | 17.496 | 888.0 | -349 |
| Tm6Cr4Al43 | 10.822 | 17.469 | 885.9 | -343 |


Q6Mo4Al43 (P6_3/mcm), Q = Ho, Er, Tm and Lu (±0.05 eV per atom)

- Ho6Mo4Al43: a 10.932 Å, c 17.599 Å, formation energy -18.12 eV per formula unit
- Er6Mo4Al43: a 10.923 Å, c 17.569 Å, formation energy -17.86 eV per formula unit
- Tm6Mo4Al43: a 10.918 Å, c 17.546 Å, formation energy -17.56 eV per formula unit
- Lu6Mo4Al43: a 10.902 Å, c 17.504 Å, formation energy -16.51 eV per formula unit